# Crystal structures (computed, machine-learned potential, ±0.03 eV/atom)

Cs2InAsI6
Space group Fm-3m (No. 225), 40 atoms in the conventional cell
Cell: a = 11.870 Å
Cs ×8 at 0.7500 0.2500 0.2500; neighbours 12 I at 4.20 Å
In ×4 at 0.0000 0.0000 0.5000; neighbours 6 I at 3.08 Å
As ×4 at 0.5000 0.0000 0.5000; neighbours 6 I at 2.85 Å
I ×24 at 0.7404 0.0000 0.5000; neighbours 1 As at 2.85 Å, 1 In at 3.08 Å, 4 Cs at 4.20 Å
Volume 418.1 Å³ per formula unit, formation energy -0.910 eV/atom
Same arrangement of atoms: MgSn2WO6, TbEu2GeO6, K2YAuCl6, NdEu2TaO6

---

Li2MnSi2O6
Space group Cc (No. 9), 44 atoms in the conventional cell
Cell: a = 5.776 Å, b = 9.740 Å, c = 9.131 Å, β = 90.43 °
Li ×4 at 0.5577 0.9051 0.8967; neighbours 4 O at 1.92–2.23 Å
Li ×4 at 0.4380 0.8275 0.6313; neighbours 5 O at 2.02–2.46 Å
Mn ×4 at 0.4830 0.7556 0.2565; neighbours 4 O at 2.05–2.09 Å
Si ×4 at 0.8401 0.9699 0.1330; neighbours 4 O at 1.60–1.66 Å
Si ×4 at 0.1674 0.9712 0.3671; neighbours 4 O at 1.61–1.65 Å
O ×4 at 0.7392 0.8988 0.7191; neighbours 1 Si at 1.61 Å, 2 Li at 1.94–2.03 Å, 1 Mn at 2.09 Å
O ×4 at 0.6516 0.8556 0.0915; neighbours 1 Si at 1.60 Å, 2 Li at 1.92–2.46 Å, 1 Mn at 2.05 Å
O ×4 at 0.3930 0.8889 0.4222; neighbours 1 Si at 1.61 Å, 2 Li at 2.02–2.23 Å, 1 Mn at 2.06 Å
O ×4 at 0.2460 0.8780 0.8135; neighbours 1 Si at 1.61 Å, 2 Li at 1.97–2.07 Å, 1 Mn at 2.06 Å
O ×4 at 0.5471 0.3900 0.2268; neighbours 2 Si at 1.65 Å, 1 Li at 2.37 Å
O ×4 at 0.9628 0.9735 0.4864; neighbours 2 Si at 1.61 Å
Volume 128.4 Å³ per formula unit, formation energy -2.778 eV/atom